## Crystal structure (computed, from a machine-learned potential, ±0.03 eV/atom)

Na9Ca5NbP6S3O36
Space group Cc (No. 9), 240 atoms in the conventional cell
Cell: a = 15.543 Å, b = 9.105 Å, c = 21.960 Å, β = 90.55 °
Na ×4 at 0.5016 0.1672 0.7481
Na ×4 at 0.1775 0.1448 0.4085
Na ×4 at 0.3344 0.6882 0.4004
Na ×4 at 0.6561 0.6865 0.1009
Na ×4 at 0.8402 0.1318 0.0928
Na ×4 at 0.5239 0.1748 0.0811
Na ×4 at 0.5030 0.4743 0.5126
Na ×4 at 0.6677 0.0303 0.1685
Na ×4 at 0.3498 0.9529 0.8290
Ca ×4 at 0.5020 0.5301 0.6696
Ca ×4 at 0.4956 0.5134 0.3333
Ca ×4 at 0.6607 0.9900 0.3241
Ca ×4 at 0.6694 0.9770 0.0086
Ca ×4 at 0.3388 0.0061 0.9879
Nb ×4 at 0.3289 0.9965 0.6721
P ×4 at 0.6673 0.3308 0.7506
P ×4 at 0.4912 0.8153 0.7407
P ×4 at 0.3327 0.3176 0.7488
P ×4 at 0.4902 0.8449 0.0931
P ×4 at 0.3397 0.3007 0.0693
P ×4 at 0.1873 0.8423 0.0713
S ×4 at 0.8244 0.8515 0.4271
S ×4 at 0.6564 0.3133 0.4289
S ×4 at 0.5074 0.8166 0.4192
O ×4 at 0.5780 0.4041 0.7476
O ×4 at 0.5381 0.8009 0.6810
O ×4 at 0.8730 0.8896 0.6940
O ×4 at 0.3956 0.6861 0.3027
O ×4 at 0.4764 0.3371 0.2662
O ×4 at 0.2142 0.1387 0.3094
O ×4 at 0.7308 0.8864 0.4206
O ×4 at 0.6649 0.1628 0.4039
O ×4 at 0.5643 0.8216 0.3657
O ×4 at 0.5509 0.1240 0.9735
O ×4 at 0.6431 0.7053 0.9947
O ×4 at 0.8523 0.1035 0.9881
O ×4 at 0.4359 0.8764 0.0376
O ×4 at 0.3358 0.2593 0.0025
O ×4 at 0.2115 0.8931 0.0083
O ×4 at 0.2673 0.1210 0.6144
O ×4 at 0.3402 0.8536 0.6035
O ×4 at 0.4402 0.0900 0.6500
O ×4 at 0.1093 0.0755 0.5944
O ×4 at 0.4226 0.6202 0.5865
O ×4 at 0.5022 0.3192 0.6039
O ×4 at 0.8695 0.9363 0.3806
O ×4 at 0.5832 0.3937 0.4028
O ×4 at 0.4875 0.6597 0.4288
O ×4 at 0.7449 0.1231 0.2639
O ×4 at 0.5303 0.0738 0.2844
O ×4 at 0.6545 0.8330 0.2385
O ×4 at 0.5770 0.9224 0.0909
O ×4 at 0.7602 0.8866 0.0878
O ×4 at 0.6787 0.1760 0.0753
O ×4 at 0.4281 0.0996 0.9068
O ×4 at 0.2359 0.1057 0.9147
O ×4 at 0.3368 0.8066 0.9167
O ×4 at 0.2213 0.8970 0.6956
O ×4 at 0.3959 0.8766 0.7277
O ×4 at 0.3195 0.1455 0.7341
Volume 776.9 Å³ per formula unit, formation energy -2.646 eV/atom

* * *

## Crystal structures (±0.7 kcal/mol per atom)

### Na15Ca8Nb4P15S3O72
Space group P1 (No. 1), 117 atoms in the conventional cell
Cell: a = 8.937 Å, b = 8.972 Å, c = 22.038 Å, α = 89.75 °, β = 89.45 °, γ = 60.31 °
Na: neighbours 6 to 9 O at 2.20–3.04 Å
Ca: neighbours 6 to 8 O at 2.20–3.00 Å
Nb: neighbours 6 O at 1.89–2.14 Å
P: neighbours 4 O at 1.48–1.62 Å
S: neighbours 4 O at 1.44–1.51 Å
O: neighbours 0 to 1 P at 1.48–1.62 Å, 0 to 3 Na at 2.20–3.04 Å, 0 to 2 Ca at 2.20–3.00 Å, 0 to 1 S at 1.44–1.51 Å, 0 to 1 Nb at 1.89–2.14 Å
Volume 1535.2 Å³ per formula unit, formation energy -7245 kcal/mol

### Na21Ca8Nb4Si3P15O72
Space group P1 (No. 1), 123 atoms in the conventional cell
Cell: a = 9.053 Å, b = 9.056 Å, c = 22.315 Å, α = 89.25 °, β = 89.63 °, γ = 60.42 °
Na: neighbours 5 to 8 O at 2.22–3.03 Å
Ca: neighbours 6 to 7 O at 2.18–3.07 Å
Nb: neighbours 6 O at 1.88–2.10 Å
Si: neighbours 4 O at 1.57–1.72 Å
P: neighbours 4 O at 1.49–1.62 Å
O: neighbours 0 to 1 P at 1.49–1.62 Å, 0 to 3 Na at 2.22–3.03 Å, 0 to 2 Ca at 2.18–3.07 Å, 0 to 1 Nb at 1.88–2.10 Å, 0 to 1 Si at 1.57–1.72 Å
Volume 1590.9 Å³ per formula unit, formation energy -7896 kcal/mol